## Crystal structure (calculated, ±0.7 kcal/mol per atom)

Ag5Hg4P8Cl5
Space group C2/m (No. 12), 44 atoms in the conventional cell
Cell: a = 14.422 Å, b = 10.874 Å, c = 6.266 Å, β = 103.72 °
Ag ×4 at 0.5000 0.6482 0.5000; neighbours 2 P at 2.44 Å, 2 Cl at 2.83 Å
Ag ×4 at 0.2085 0.0000 0.4431; neighbours 2 P at 2.39–2.42 Å, 2 Cl at 2.80 Å
Ag ×2 at 0.5000 0.0000 0.5000; neighbours 6 Cl at 2.69–3.13 Å
Hg ×8 at 0.3457 0.8288 0.9650; neighbours 2 P at 2.42 Å, 3 Cl at 2.87–3.19 Å
P ×8 at 0.5528 0.6533 0.9000; neighbours 2 P at 2.19 Å, 1 Hg at 2.43 Å, 1 Ag at 2.44 Å
P ×4 at 0.1417 0.0000 0.0550; neighbours 3 P at 2.17 Å, 1 Ag at 2.39 Å
P ×4 at 0.2399 0.0000 0.8400; neighbours 1 P at 2.17 Å, 2 Hg at 2.42 Å, 1 Ag at 2.42 Å
Cl ×8 at 0.6401 0.8334 0.5200; neighbours 3 Ag at 2.69–2.83 Å, 2 Hg at 3.09–3.19 Å
Cl ×2 at 0.5000 0.0000 0.0000; neighbours 4 Hg at 2.87 Å, 2 Ag at 3.13 Å
Volume 477.3 Å³ per formula unit, formation energy -172 kcal/mol


## Crystal structure (±0.03 eV/atom)

### AgIn2S3Cl
Space group R-3m (No. 166), 42 atoms in the conventional cell
Cell: a = 7.747 Å, c = 18.292 Å
In ×3 at 0.3333 0.6667 0.1667; neighbours 6 S at 2.60 Å
In ×9 at 0.6667 0.8333 0.3333; neighbours 4 S at 2.55 Å, 2 Cl at 2.75 Å
Ag ×6 at 0.3333 0.6667 0.5779; neighbours 3 S at 2.47 Å, 1 Cl at 2.87 Å
S ×18 at 0.6337 0.8168 0.0765; neighbours 1 Ag at 2.47 Å, 3 In at 2.55–2.60 Å
Cl ×6 at 0.3333 0.6667 0.9125; neighbours 3 In at 2.75 Å, 1 Ag at 2.87 Å
Volume 158.5 Å³ per formula unit, formation energy -0.760 eV/atom